Relaxed crystal structure (calculated, machine-learned potential, ±0.03 eV/atom)

BaDyFe4O7
Space group F-43m (No. 216), 52 atoms in the conventional cell
Cell: a = 8.987 Å
Ba ×4; neighbours 12 O at 3.18 Å
Dy ×4; neighbours 6 O at 2.23 Å
Fe ×16; neighbours 4 O at 1.93–2.02 Å
O ×24; neighbours 2 Fe at 1.93 Å, 1 Dy at 2.23 Å, 2 Ba at 3.18 Å
O ×4; neighbours 4 Fe at 2.02 Å
Volume 181.4 Å³ per formula unit, formation energy -2.176 eV/atom

Relaxed crystal structures (±0.04 eV/atom)

### Ba3DyFeUO9
Space group P1 (No. 1), 30 atoms in the conventional cell
Cell: a = 6.008 Å, b = 6.078 Å, c = 15.932 Å, α = 84.02 °, β = 87.06 °, γ = 61.67 °
Ba ×1 at 0.3347 0.3566 0.0714; neighbours 10 O at 2.58–3.63 Å
Ba ×1 at 0.6630 0.6805 0.1777; neighbours 6 O at 2.50–2.73 Å
Ba ×1 at 0.6607 0.6602 0.4347; neighbours 11 O at 2.53–3.60 Å
Ba ×1 at 0.0086 0.9897 0.2588; neighbours 9 O at 2.69–3.52 Å
Ba ×1 at 0.3044 0.4045 0.8220; neighbours 6 O at 2.55–2.89 Å
Ba ×1 at 0.6815 0.7168 0.9284; neighbours 9 O at 2.61–3.62 Å
Dy ×1 at 0.9166 0.0681 0.6709; neighbours 6 O at 2.24–2.41 Å
Dy ×1 at 0.3598 0.3811 0.5889; neighbours 6 O at 2.22–2.38 Å
U ×1 at 0.9987 0.0351 0.0037; neighbours 6 O at 2.05–2.11 Å
U ×1 at 0.3335 0.3160 0.3488; neighbours 6 O at 2.03–2.21 Å
Fe ×1 at 0.7477 0.6506 0.6855; neighbours 4 O at 1.88–1.97 Å
Fe ×1 at 0.9694 0.0141 0.4815; neighbours 4 O at 1.87–1.94 Å
O ×1 at 0.7376 0.9344 0.0566; neighbours 1 U at 2.05 Å, 4 Ba at 2.50–3.63 Å
O ×1 at 0.4486 0.1376 0.2414; neighbours 1 U at 2.03 Å, 4 Ba at 2.73–3.16 Å
O ×1 at 0.2351 0.8200 0.1069; neighbours 1 U at 2.11 Å, 4 Ba at 2.57–3.57 Å
O ×1 at 0.9847 0.5598 0.2977; neighbours 1 U at 2.06 Å, 4 Ba at 2.58–3.52 Å
O ×1 at 0.4436 0.5761 0.3069; neighbours 1 U at 2.03 Å, 3 Ba at 2.57–2.70 Å
O ×1 at 0.8691 0.3442 0.0764; neighbours 1 U at 2.11 Å, 5 Ba at 2.53–3.32 Å
O ×1 at 0.7699 0.2893 0.5429; neighbours 1 Fe at 1.87 Å, 2 Dy at 2.29–2.35 Å, 1 Ba at 2.53 Å
O ×1 at 0.1925 0.0614 0.3999; neighbours 1 Fe at 1.92 Å, 1 U at 2.16 Å, 3 Ba at 2.72–3.60 Å
O ×1 at 0.7134 0.0626 0.4017; neighbours 1 Fe at 1.94 Å, 1 U at 2.21 Å, 3 Ba at 2.61–3.59 Å
O ×1 at 0.1591 0.8076 0.5755; neighbours 1 Fe at 1.88 Å, 2 Dy at 2.24–2.27 Å, 1 Ba at 3.48 Å
O ×1 at 0.6221 0.9535 0.6162; neighbours 1 Fe at 1.88 Å, 2 Dy at 2.32–2.41 Å, 1 Ba at 3.49 Å
O ×1 at 0.2094 0.4865 0.4571; neighbours 1 U at 2.03 Å, 1 Dy at 2.24 Å, 2 Ba at 2.97–3.34 Å
O ×1 at 0.5732 0.4494 0.6972; neighbours 1 Fe at 1.94 Å, 2 Dy at 2.32–2.38 Å, 1 Ba at 2.57 Å
O ×1 at 0.1532 0.7088 0.9417; neighbours 1 U at 2.08 Å, 4 Ba at 2.62–3.19 Å
O ×1 at 0.0746 0.3478 0.6762; neighbours 1 Fe at 1.97 Å, 2 Dy at 2.22–2.32 Å, 1 Ba at 2.89 Å
O ×1 at 0.7274 0.2661 0.9164; neighbours 1 U at 2.05 Å, 4 Ba at 2.65–3.46 Å
O ×1 at 0.8450 0.7921 0.7688; neighbours 1 Fe at 1.91 Å, 1 Dy at 2.35 Å, 2 Ba at 2.75 Å
O ×1 at 0.2628 0.1296 0.9480; neighbours 1 U at 2.06 Å, 4 Ba at 2.55–3.62 Å
Volume 254.7 Å³ per formula unit, formation energy -3.077 eV/atom

### Ba2DyGaSe5
Space group P-1 (No. 2), 18 atoms in the conventional cell
Cell: a = 7.264 Å, b = 8.650 Å, c = 9.360 Å, α = 103.55 °, β = 103.09 °, γ = 107.47 °
Ba ×2 at 0.6335 0.9780 0.2899; neighbours 8 Se at 3.22–3.64 Å
Ba ×2 at 0.3434 0.5110 0.7080; neighbours 8 Se at 3.24–3.57 Å
Dy ×2 at 0.9981 0.7321 0.9982; neighbours 6 Se at 2.80–2.99 Å
Ga ×2 at 0.8054 0.8712 0.6861; neighbours 4 Se at 2.35–2.48 Å
Se ×2 at 0.9881 0.6818 0.6834; neighbours 1 Ga at 2.40 Å, 1 Dy at 2.86 Å, 3 Ba at 3.28–3.57 Å
Se ×2 at 0.9839 0.1536 0.6858; neighbours 1 Ga at 2.40 Å, 1 Dy at 2.85 Å, 3 Ba at 3.29–3.64 Å
Se ×2 at 0.7120 0.9089 0.9277; neighbours 1 Ga at 2.48 Å, 2 Dy at 2.97–2.99 Å, 3 Ba at 3.39–3.51 Å
Se ×2 at 0.7039 0.4105 0.9442; neighbours 2 Dy at 2.80 Å, 3 Ba at 3.28–3.48 Å
Se ×2 at 0.4865 0.7402 0.4914; neighbours 1 Ga at 2.35 Å, 4 Ba at 3.22–3.27 Å
Volume 258.3 Å³ per formula unit, formation energy -1.948 eV/atom

### Ba2DyInSe5
Space group Cmc2_1 (No. 36), 36 atoms in the conventional cell
Cell: a = 4.255 Å, b = 18.708 Å, c = 13.230 Å
Ba ×4 at 0.0000 0.3679 0.1864; neighbours 8 Se at 3.26–3.80 Å
Ba ×4 at 0.0000 0.3829 0.8184; neighbours 8 Se at 3.24–3.58 Å
Dy ×4 at 0.0000 0.2893 0.4823; neighbours 6 Se at 2.75–3.03 Å
In ×4 at 0.0000 0.0525 0.0626; neighbours 4 Se at 2.51–2.68 Å
Se ×4 at 0.0000 0.1428 0.4998; neighbours 1 Dy at 2.75 Å, 4 Ba at 3.24–3.27 Å
Se ×4 at 0.0000 0.2089 0.8420; neighbours 2 Dy at 2.82 Å, 3 Ba at 3.27–3.29 Å
Se ×4 at 0.0000 0.1873 0.1314; neighbours 1 In at 2.68 Å, 2 Dy at 2.93 Å, 3 Ba at 3.46–3.52 Å
Se ×4 at 0.5000 0.4953 0.2342; neighbours 1 In at 2.51 Å, 4 Ba at 3.26–3.31 Å
Se ×4 at 0.0000 0.4497 0.4492; neighbours 2 In at 2.60 Å, 1 Dy at 3.03 Å, 2 Ba at 3.58–3.80 Å
Volume 263.3 Å³ per formula unit, formation energy -1.928 eV/atom